Lowest-energy products of mixtures of solids, 0 K (calculated)

SnS2 + 2 Li2S → Li4SnS4   -8 ± 5 kcal/mol
Sb2S3 + PdS: no products of lower energy found
LuI3 + Tb → Lu + TbI3   -5 ± 2 kcal/mol
4 CeSe2 + Mo → 2 Ce2Se3 + MoSe2   -28 ± 11 kcal/mol